Average voltages against Na, lowest structures at 0 K (calculated, ±0.12 V)

MnP: step MnP to NaMnP; Na per unit of it 0 to 1; voltage against Na metal 0.62 V.

---

Crystal structures (±0.7 kcal/mol per atom)

### Mn2P3O10
Space group P-1 (No. 2), 30 atoms in the conventional cell
Cell: a = 4.684 Å, b = 8.481 Å, c = 8.962 Å, α = 90.06 °, β = 100.69 °, γ = 90.90 °
Mn ×2 at 0.9429 0.4359 0.6709; neighbours 6 O at 1.85–2.42 Å
Mn ×2 at 0.0605 0.9409 0.3170; neighbours 6 O at 2.03–2.48 Å
P ×2 at 0.6626 0.2602 0.1807; neighbours 4 O at 1.47–1.59 Å
P ×2 at 0.6008 0.7425 0.5438; neighbours 4 O at 1.50–1.58 Å
P ×2 at 0.5118 0.2644 0.8511; neighbours 4 O at 1.49–1.60 Å
O ×2 at 0.1637 0.8838 0.8033; neighbours 1 P at 1.47 Å, 1 Mn at 2.03 Å
O ×2 at 0.2430 0.1089 0.4888; neighbours 1 P at 1.50 Å, 2 Mn at 2.14–2.48 Å
O ×2 at 0.2899 0.7312 0.4524; neighbours 1 P at 1.53 Å, 2 Mn at 1.98–2.32 Å
O ×2 at 0.4578 0.2708 0.0224; neighbours 2 P at 1.56–1.60 Å
O ×2 at 0.8298 0.4125 0.2118; neighbours 1 P at 1.50 Å, 1 Mn at 1.85 Å
O ×2 at 0.3506 0.8881 0.1752; neighbours 1 P at 1.49 Å, 1 Mn at 2.08 Å
O ×2 at 0.4195 0.2520 0.2824; neighbours 2 P at 1.58 Å
O ×2 at 0.3238 0.5885 0.1765; neighbours 1 P at 1.50 Å, 1 Mn at 2.02 Å
O ×2 at 0.8064 0.7327 0.2392; neighbours 1 P at 1.56 Å, 2 Mn at 1.94–2.16 Å
O ×2 at 0.2318 0.4082 0.4757; neighbours 1 P at 1.54 Å, 2 Mn at 1.94–2.42 Å
Volume 174.9 Å³ per formula unit, formation energy -833 kcal/mol

### MnPO4
Space group P1 (No. 1), 36 atoms in the conventional cell
Cell: a = 8.401 Å, b = 8.529 Å, c = 8.612 Å, α = 110.85 °, β = 104.43 °, γ = 107.79 °
Mn ×1 at 0.5495 0.7195 0.9336; neighbours 4 O at 1.85–1.88 Å
Mn ×1 at 0.9420 0.5620 0.7250; neighbours 4 O at 1.83–1.90 Å
Mn ×1 at 0.0769 0.4472 0.2249; neighbours 4 O at 1.85–1.87 Å
Mn ×1 at 0.2435 0.0866 0.4738; neighbours 4 O at 1.83–1.90 Å
Mn ×1 at 0.7366 0.9770 0.5601; neighbours 4 O at 1.85–1.87 Å
Mn ×1 at 0.4556 0.2124 0.0950; neighbours 5 O at 1.85–2.58 Å
P ×1 at 0.6010 0.2381 0.4359; neighbours 4 O at 1.53 Å
P ×1 at 0.7204 0.0680 0.9280; neighbours 4 O at 1.52–1.54 Å
P ×1 at 0.9227 0.7029 0.1009; neighbours 4 O at 1.52–1.53 Å
P ×1 at 0.1187 0.9429 0.7213; neighbours 4 O at 1.52 Å
P ×1 at 0.4355 0.6174 0.2196; neighbours 4 O at 1.53–1.55 Å
P ×1 at 0.2130 0.4425 0.6008; neighbours 4 O at 1.52–1.55 Å
O ×1 at 0.6952 0.3882 0.6345; neighbours 1 P at 1.53 Å, 1 Mn at 1.90 Å
O ×1 at 0.3877 0.4101 0.1464; neighbours 1 P at 1.53 Å, 1 Mn at 1.88 Å
O ×1 at 0.4120 0.6677 0.0636; neighbours 1 P at 1.54 Å, 1 Mn at 1.86 Å
O ×1 at 0.2526 0.9920 0.6344; neighbours 1 P at 1.53 Å, 1 Mn at 1.83 Å
O ×1 at 0.7130 0.1149 0.7706; neighbours 1 P at 1.54 Å, 1 Mn at 1.87 Å
O ×1 at 0.0451 0.8787 0.2795; neighbours 1 P at 1.52 Å, 1 Mn at 1.85 Å
O ×1 at 0.1821 0.3924 0.4046; neighbours 1 P at 1.52 Å, 1 Mn at 1.87 Å
O ×1 at 0.0363 0.7317 0.6483; neighbours 1 P at 1.53 Å, 1 Mn at 1.84 Å
O ×1 at 0.8985 0.2020 0.0940; neighbours 1 P at 1.52 Å, 1 Mn at 1.86 Å
O ×1 at 0.3424 0.6471 0.7305; neighbours 1 P at 1.52 Å, 1 Mn at 1.88 Å
O ×1 at 0.9294 0.5278 0.1078; neighbours 1 P at 1.53 Å, 1 Mn at 1.85 Å
O ×1 at 0.9800 0.7265 0.9522; neighbours 1 P at 1.53 Å, 1 Mn at 1.83 Å
O ×1 at 0.2992 0.3229 0.6526; neighbours 1 P at 1.54 Å, 1 Mn at 1.87 Å
O ×1 at 0.0274 0.3929 0.6181; neighbours 1 P at 1.55 Å, 1 Mn at 1.86 Å
O ×1 at 0.7245 0.6706 0.0589; neighbours 1 P at 1.53 Å, 1 Mn at 1.85 Å
O ×1 at 0.2936 0.6525 0.2944; neighbours 1 P at 1.55 Å, 1 Mn at 1.87 Å
O ×1 at 0.6609 0.3181 0.3146; neighbours 1 P at 1.54 Å, 1 Mn at 1.89 Å
O ×1 at 0.2199 0.0449 0.9268; neighbours 1 P at 1.52 Å, 1 Mn at 1.85 Å
O ×1 at 0.5536 0.0629 0.9733; neighbours 1 P at 1.54 Å, 1 Mn at 1.88 Å
O ×1 at 0.6276 0.7336 0.3720; neighbours 1 P at 1.53 Å, 1 Mn at 1.86 Å
O ×1 at 0.3918 0.1683 0.3585; neighbours 1 P at 1.54 Å, 2 Mn at 1.90–2.58 Å
O ×1 at 0.9694 0.0029 0.6668; neighbours 1 P at 1.53 Å, 1 Mn at 1.85 Å
O ×1 at 0.6394 0.0686 0.4135; neighbours 1 P at 1.53 Å, 1 Mn at 1.86 Å
O ×1 at 0.7055 0.8687 0.8673; neighbours 1 P at 1.54 Å, 1 Mn at 1.88 Å
Volume 83.8 Å³ per formula unit, formation energy -308 kcal/mol

---

Li6Mn3P8O29 polymorphs (±7 kcal/mol)

a) P1, 533.5 Å³ per formula unit, energy above the lowest 0.6 kcal/mol; a = 9.455 Å, b = 9.464 Å, c = 13.736 Å, α = 88.6 °, β = 88.2 °, γ = 60.3 °
   Li: 4 to 5 O at 1.82–2.39 Å
   Mn: 6 O at 1.83–1.96 Å
   P: 4 O at 1.47–1.59 Å
   O: 1 to 2 P at 1.47–1.59 Å, 0 to 1 Mn at 1.83–1.96 Å, 0 to 3 Li at 1.82–2.39 Å

b) P1, 537.6 Å³ per formula unit, energy above the lowest 0.0 kcal/mol; a = 9.498 Å, b = 9.501 Å, c = 13.755 Å, α = 89.7 °, β = 89.5 °, γ = 60.0 °
   Li: 4 to 5 O at 1.80–2.36 Å
   Mn: 6 O at 1.83–1.93 Å
   P: 4 O at 1.46–1.60 Å
   O: 1 to 2 P at 1.46–1.60 Å, 0 to 2 Li at 1.80–2.36 Å, 0 to 1 Mn at 1.83–1.93 Å